Relaxed crystal structure (computed, ±0.03 eV/atom)

Dy4FeS7
Space group Cm (No. 8), 24 atoms in the conventional cell
Cell: a = 12.371 Å, b = 3.790 Å, c = 11.343 Å, β = 105.62 °
Dy ×2 at 0.3099 0.0000 0.2153; neighbours 8 S at 2.71–3.32 Å
Dy ×2 at 0.1960 0.5000 0.8023; neighbours 7 S at 2.70–2.97 Å
Dy ×2 at 0.0037 0.0000 0.0071; neighbours 6 S at 2.64–2.71 Å
Dy ×2 at 0.3863 0.5000 0.5642; neighbours 6 S at 2.65–2.78 Å
Fe ×2 at 0.1116 0.0000 0.4243; neighbours 6 S at 2.45–2.62 Å
S ×2 at 0.2521 0.0000 0.6359; neighbours 1 Fe at 2.56 Å, 4 Dy at 2.78–2.89 Å
S ×2 at 0.2270 0.5000 0.3536; neighbours 2 Fe at 2.62 Å, 3 Dy at 2.66–2.82 Å
S ×2 at 0.1659 0.5000 0.0535; neighbours 5 Dy at 2.71–2.97 Å
S ×2 at 0.3427 0.0000 0.9474; neighbours 5 Dy at 2.70–3.17 Å
S ×2 at 0.4686 0.5000 0.2268; neighbours 1 Fe at 2.45 Å, 3 Dy at 2.64–2.71 Å
S ×2 at 0.0374 0.0000 0.7840; neighbours 4 Dy at 2.67–2.70 Å
S ×2 at 0.4989 0.0000 0.4857; neighbours 2 Fe at 2.56 Å, 3 Dy at 2.65–3.32 Å
Volume 256.1 Å³ per formula unit, formation energy -2.048 eV/atom